## Crystal structures (computed, ±0.05 eV/atom)

FeBiC6N6O4
Space group P-1 (No. 2), 36 atoms in the conventional cell
Cell: a = 6.930 Å, b = 7.153 Å, c = 13.515 Å, α = 87.93 °, β = 85.83 °, γ = 62.63 °
Fe ×1 at 0.0000 0.0000 0.5000; neighbours 6 C at 1.91–1.93 Å
Fe ×1 at 0.0000 0.0000 0.0000; neighbours 6 C at 1.90–1.93 Å
Bi ×2 at 0.3407 0.3376 0.7500; neighbours 6 N at 2.27–2.59 Å
C ×2 at 0.8242 0.9430 0.0986; neighbours 1 N at 1.17 Å, 1 Fe at 1.90 Å
C ×2 at 0.7536 0.1517 0.9208; neighbours 1 N at 1.16 Å, 1 Fe at 1.93 Å
C ×2 at 0.8860 0.8649 0.4178; neighbours 1 N at 1.16 Å, 1 Fe at 1.92 Å
C ×2 at 0.7780 0.0546 0.6029; neighbours 1 N at 1.16 Å, 1 Fe at 1.91 Å
C ×2 at 0.1867 0.7344 0.5599; neighbours 1 N at 1.16 Å, 1 Fe at 1.93 Å
C ×2 at 0.0614 0.7436 0.9324; neighbours 1 N at 1.16 Å, 1 Fe at 1.93 Å
N ×2 at 0.1813 0.2131 0.6346; neighbours 1 C at 1.16 Å, 1 Bi at 2.39 Å
N ×2 at 0.3567 0.9089 0.3334; neighbours 1 C at 1.16 Å, 1 Bi at 2.28 Å
N ×2 at 0.2817 0.0921 0.8399; neighbours 1 C at 1.17 Å, 1 Bi at 2.27 Å
N ×2 at 0.3913 0.7607 0.1292; neighbours 1 C at 1.16 Å, 1 Bi at 2.40 Å
N ×2 at 0.3010 0.5751 0.5964; neighbours 1 C at 1.16 Å, 1 Bi at 2.58 Å
N ×2 at 0.0995 0.5890 0.8914; neighbours 1 C at 1.16 Å, 1 Bi at 2.59 Å
O ×2 at 0.8410 0.4929 0.7587; neighbours 2 O at 1.47 Å
O ×2 at 0.4745 0.3212 0.2653; neighbours 2 O at 1.47 Å
O ×2 at 0.3257 0.3090 0.1965; neighbours 2 O at 1.47 Å
O ×2 at 0.2804 0.4404 0.3317; neighbours 2 O at 1.47 Å
Volume 296.7 Å³ per formula unit, formation energy 0.603 eV/atom

Pr21Fe8C12Bi7
Space group Fm-3m (No. 225), 192 atoms in the conventional cell
Cell: a = 16.093 Å
Pr ×32 at 0.3633 0.8633 0.3633; neighbours 3 C at 2.63 Å, 3 Fe at 3.01 Å, 3 Bi at 3.32 Å, 10 Pr at 3.81–4.40 Å
Pr ×48 at 0.0000 0.6702 0.1702; neighbours 2 C at 2.48 Å, 2 Fe at 3.20 Å, 3 Bi at 3.36–3.87 Å, 9 Pr at 3.63–3.87 Å
Pr ×4 at 0.0000 0.0000 0.0000; neighbours 6 Bi at 3.36 Å, 8 Pr at 3.81 Å
Fe ×32 at 0.1955 0.1955 0.6955; neighbours 3 C at 1.92 Å, 3 Fe at 2.48 Å, 6 Pr at 3.01–3.20 Å
Bi ×24 at 0.2910 0.0000 0.5000; neighbours 9 Pr at 3.32–3.36 Å
Bi ×4 at 0.0000 0.5000 0.0000; neighbours 12 Pr at 3.87 Å
C ×48 at 0.2500 0.2500 0.8952; neighbours 2 Fe at 1.92 Å, 4 Pr at 2.48–2.63 Å
Volume 1042.0 Å³ per formula unit, formation energy -0.645 eV/atom

BiH8GeC2NS4
Space group P2_1 (No. 4), 34 atoms in the conventional cell
Cell: a = 6.680 Å, b = 6.944 Å, c = 10.567 Å, β = 106.24 °
Ge ×2 at 0.2145 0.1891 0.8424; neighbours 4 S at 2.19–2.24 Å
Bi ×2 at 0.2339 0.7868 0.0468; neighbours 6 S at 2.62–3.36 Å
H ×2 at 0.2698 0.7726 0.7112; neighbours 1 N at 1.03 Å
H ×2 at 0.3325 0.5472 0.6836; neighbours 1 N at 1.04 Å
H ×2 at 0.6299 0.7377 0.7046; neighbours 1 C at 1.09 Å
H ×2 at 0.5300 0.6574 0.5379; neighbours 1 C at 1.09 Å
H ×2 at 0.4827 0.8971 0.5828; neighbours 1 C at 1.09 Å
H ×2 at 0.9875 0.6494 0.5539; neighbours 1 C at 1.09 Å
H ×2 at 0.1140 0.8157 0.4733; neighbours 1 C at 1.09 Å
H ×2 at 0.1527 0.5652 0.4584; neighbours 1 C at 1.09 Å
C ×2 at 0.5022 0.7482 0.6150; neighbours 3 H at 1.09 Å, 1 N at 1.48 Å
C ×2 at 0.1275 0.6779 0.5238; neighbours 3 H at 1.09 Å, 1 N at 1.48 Å
S ×2 at 0.0209 0.9297 0.7998; neighbours 1 Ge at 2.19 Å, 1 Bi at 2.78 Å
S ×2 at 0.0114 0.4454 0.8275; neighbours 1 Ge at 2.22 Å, 2 Bi at 2.62–3.36 Å
S ×2 at 0.4274 0.2370 0.7214; neighbours 1 Ge at 2.19 Å, 1 Bi at 2.85 Å
S ×2 at 0.6014 0.6315 0.9484; neighbours 1 Ge at 2.24 Å, 2 Bi at 2.63–3.11 Å
N ×2 at 0.3076 0.6842 0.6428; neighbours 2 H at 1.03 Å, 2 C at 1.48 Å
Volume 235.3 Å³ per formula unit, formation energy -0.281 eV/atom

BiH24C6N3I6
Space group R-3 (No. 148), 480 atoms in the conventional cell
Cell: a = 30.378 Å, c = 8.637 Å
Bi ×9 at 0.3333 0.1667 0.1667
Bi ×3 at 0.3333 0.6667 0.1667
H ×18 at 0.4925 0.1249 0.1137
H ×18 at 0.2706 0.7520 0.9535
H ×18 at 0.2607 0.7961 0.8786
H ×18 at 0.2616 0.3122 0.4724
H ×18 at 0.2401 0.9343 0.3213
H ×18 at 0.1418 0.0546 0.0143
H ×18 at 0.3683 0.2529 0.4920
H ×18 at 0.3255 0.8831 0.2862
H ×18 at 0.3605 0.3698 0.9632
H ×18 at 0.3365 0.7689 0.7769
H ×18 at 0.1252 0.9769 0.3579
H ×18 at 0.2353 0.8532 0.3427
H ×18 at 0.5093 0.1514 0.7806
H ×18 at 0.1956 0.1857 0.7154
H ×18 at 0.5101 0.3285 0.3057
H ×18 at 0.2362 0.9951 0.8111
C ×18 at 0.2741 0.9312 0.3148
C ×18 at 0.3394 0.5082 0.3279
C ×18 at 0.4317 0.3102 0.5975
C ×18 at 0.3570 0.5517 0.5818
I ×18 at 0.4022 0.1869 0.8798
I ×18 at 0.2807 0.9111 0.8075
I ×18 at 0.5772 0.3236 0.6398
I ×18 at 0.2473 0.1485 0.9484
N ×18 at 0.5014 0.2884 0.0999
N ×18 at 0.4021 0.4490 0.9368
Volume 575.2 Å³ per formula unit, formation energy -0.290 eV/atom

Na3Bi2H42C18N6I9O9
Space group P1 (No. 1), 178 atoms in the conventional cell
Cell: a = 13.221 Å, b = 13.357 Å, c = 16.483 Å, α = 73.75 °, β = 79.39 °, γ = 64.27 °
Na: neighbours 4 to 6 O at 2.25–2.68 Å, 0 to 1 I at 3.21–3.23 Å
Bi: neighbours 5 to 6 I at 2.90–3.39 Å
H: neighbours 1 C at 1.08 Å
C: neighbours 1 to 3 H at 1.08 Å, 0 to 1 O at 1.24 Å, 1 N at 1.32–1.46 Å
I: neighbours 0 to 2 Bi at 2.90–3.39 Å, 0 to 1 Na at 3.21–3.23 Å, 0 to 1 O at 1.90 Å
N: neighbours 3 C at 1.32–1.46 Å
O: neighbours 0 to 1 C at 1.24 Å, 0 to 2 Na at 2.25–2.68 Å, 0 to 1 O at 1.21 Å, 0 to 1 I at 1.90 Å
Volume 1255.4 Å³ per formula unit, formation energy -0.389 eV/atom

K2BiH5C5O10
Space group C2/c (No. 15), 92 atoms in the conventional cell
Cell: a = 7.810 Å, b = 11.703 Å, c = 11.983 Å, β = 94.03 °
K ×8 at 0.1006 0.8555 0.6194; neighbours 9 O at 2.74–2.99 Å
Bi ×4 at 0.0000 0.1709 0.7500; neighbours 10 O at 2.46–2.65 Å
H ×8 at 0.1451 0.4989 0.5679; neighbours 1 C at 1.09 Å
H ×8 at 0.8743 0.6488 0.5365; neighbours 1 C at 1.10 Å
H ×4 at 0.0000 0.5121 0.7500; neighbours 1 C at 1.10 Å
C ×8 at 0.2450 0.5490 0.6141; neighbours 1 H at 1.09 Å, 2 O at 1.25 Å
C ×8 at 0.7746 0.6588 0.5965; neighbours 1 H at 1.10 Å, 2 O at 1.25 Å
C ×4 at 0.0000 0.4181 0.7500; neighbours 1 H at 1.10 Å, 2 O at 1.26 Å
O ×8 at 0.3356 0.4997 0.6914; neighbours 1 C at 1.26 Å, 1 Bi at 2.46 Å, 2 K at 2.84 Å
O ×8 at 0.2632 0.6519 0.5896; neighbours 1 C at 1.25 Å, 1 Bi at 2.58 Å, 2 K at 2.74–2.79 Å
O ×8 at 0.6350 0.6056 0.5761; neighbours 1 C at 1.26 Å, 1 Bi at 2.52 Å, 2 K at 2.91–2.99 Å
O ×8 at 0.8055 0.7219 0.6797; neighbours 1 C at 1.25 Å, 1 Bi at 2.65 Å, 2 K at 2.92 Å
O ×8 at 0.0493 0.3680 0.8394; neighbours 1 C at 1.26 Å, 1 Bi at 2.56 Å, 1 K at 2.75 Å
Volume 273.1 Å³ per formula unit, formation energy -1.214 eV/atom

KBiH10C4O13
Space group Fdd2 (No. 43), 232 atoms in the conventional cell
Cell: a = 8.721 Å, b = 17.031 Å, c = 16.131 Å
K ×8 at 0.7500 0.2500 0.3467; neighbours 9 O at 2.77–3.52 Å
Bi ×8 at 0.7500 0.7500 0.3382; neighbours 8 O at 2.38–2.48 Å
H ×16 at 0.3399 0.2538 0.0541; neighbours 1 O at 0.97 Å
H ×16 at 0.7642 0.3720 0.2078; neighbours 1 O at 0.97 Å
H ×16 at 0.9317 0.3823 0.2382; neighbours 1 O at 0.97 Å
H ×16 at 0.6844 0.4724 0.3893; neighbours 1 O at 0.98 Å
H ×16 at 0.6607 0.4760 0.2962; neighbours 1 O at 0.97 Å
C ×16 at 0.2956 0.3811 0.2000; neighbours 2 O at 1.25 Å, 1 C at 1.55 Å
C ×16 at 0.4595 0.3699 0.2355; neighbours 2 O at 1.25 Å, 1 C at 1.55 Å
O ×16 at 0.4781 0.3185 0.2897; neighbours 1 C at 1.25 Å, 1 Bi at 2.44 Å, 1 K at 2.80 Å
O ×16 at 0.1916 0.3381 0.2282; neighbours 1 C at 1.25 Å, 1 Bi at 2.38 Å
O ×16 at 0.5633 0.4140 0.2076; neighbours 1 C at 1.26 Å, 1 Bi at 2.48 Å
O ×16 at 0.2775 0.4327 0.1456; neighbours 1 C at 1.25 Å, 1 Bi at 2.44 Å, 1 K at 2.79 Å
O ×8 at 0.7500 0.7500 0.0184; neighbours 2 H at 0.97 Å, 1 K at 2.77 Å
O ×16 at 0.8591 0.3440 0.2176; neighbours 2 H at 0.97 Å, 2 K at 2.79–3.52 Å
O ×16 at 0.7109 0.5039 0.3408; neighbours 2 H at 0.97 Å
Volume 299.5 Å³ per formula unit, formation energy -1.254 eV/atom

BiH6C3N3S6
Space group P-1 (No. 2), 38 atoms in the conventional cell
Cell: a = 5.823 Å, b = 8.205 Å, c = 12.279 Å, α = 103.75 °, β = 95.45 °, γ = 90.12 °
Bi ×2 at 0.9684 0.3571 0.8108; neighbours 7 S at 2.64–3.20 Å
H ×2 at 0.4821 0.7591 0.6676; neighbours 1 N at 1.01 Å
H ×2 at 0.6548 0.7251 0.7837; neighbours 1 N at 1.01 Å
H ×2 at 0.6583 0.0332 0.0860; neighbours 1 N at 1.02 Å
H ×2 at 0.9075 0.1272 0.1637; neighbours 1 N at 1.01 Å
H ×2 at 0.6840 0.8517 0.5009; neighbours 1 N at 1.02 Å
H ×2 at 0.9366 0.7829 0.5637; neighbours 1 N at 1.01 Å
C ×2 at 0.3581 0.5844 0.7413; neighbours 1 N at 1.33 Å, 2 S at 1.71 Å
C ×2 at 0.8512 0.1682 0.0066; neighbours 1 N at 1.32 Å, 2 S at 1.70–1.73 Å
C ×2 at 0.8719 0.0320 0.6157; neighbours 1 N at 1.32 Å, 2 S at 1.70–1.74 Å
S ×2 at 0.4163 0.4822 0.8473; neighbours 1 C at 1.72 Å, 1 Bi at 2.76 Å
S ×2 at 0.6769 0.1242 0.8835; neighbours 1 C at 1.70 Å, 1 Bi at 2.90 Å
S ×2 at 0.1045 0.2867 0.0226; neighbours 1 C at 1.73 Å, 2 Bi at 2.84–3.20 Å
S ×2 at 0.6905 0.1905 0.6054; neighbours 1 C at 1.70 Å, 1 Bi at 2.90 Å
S ×2 at 0.1330 0.0728 0.6991; neighbours 1 C at 1.74 Å, 1 Bi at 2.64 Å
S ×2 at 0.1054 0.5471 0.6553; neighbours 1 C at 1.71 Å, 1 Bi at 2.90 Å
N ×2 at 0.5153 0.6926 0.7265; neighbours 2 H at 1.01 Å, 1 C at 1.33 Å
N ×2 at 0.7997 0.1091 0.0922; neighbours 2 H at 1.01 Å, 1 C at 1.32 Å
N ×2 at 0.8222 0.8750 0.5600; neighbours 2 H at 1.01 Å, 1 C at 1.32 Å
Volume 283.5 Å³ per formula unit, formation energy -0.082 eV/atom